# Crystal structures (computed, ±0.05 eV/atom)

Ba5Fe2N4
Space group P4/ncc (No. 130), 44 atoms in the conventional cell
Cell: a = 9.219 Å, c = 13.072 Å
Ba ×4; neighbours 4 N at 2.97 Å
Ba ×16; neighbours 4 N at 2.69–3.05 Å
Fe ×8; neighbours 2 N at 1.85 Å
N ×16; neighbours 1 Fe at 1.85 Å, 5 Ba at 2.69–3.05 Å
Volume 277.7 Å³ per formula unit, formation energy -0.438 eV/atom
Same arrangement of atoms: Ca5Co2N4, Sr5Fe2N4, Ca5Os2N4, Sr5Co2N4

Ba3Fe3N5
Space group P-1 (No. 2), 22 atoms in the conventional cell
Cell: a = 5.850 Å, b = 7.825 Å, c = 8.918 Å, α = 105.08 °, β = 105.28 °, γ = 101.47 °
Ba ×2; neighbours 6 N at 2.74–3.04 Å
Ba ×2; neighbours 8 N at 2.76–3.58 Å
Ba ×2; neighbours 6 N at 2.72–3.45 Å
Fe ×2; neighbours 4 N at 1.82–1.91 Å, 1 Fe at 2.48 Å
Fe ×2; neighbours 4 N at 1.83–2.02 Å, 1 Fe at 2.43 Å
Fe ×2; neighbours 3 N at 1.83–1.87 Å
N ×2; neighbours 2 Fe at 1.82 Å, 5 Ba at 2.72–3.58 Å
N ×2; neighbours 2 Fe at 1.86–1.92 Å, 4 Ba at 2.74–3.03 Å
N ×2; neighbours 2 Fe at 1.90–1.91 Å, 4 Ba at 2.73–2.92 Å
N ×2; neighbours 3 Fe at 1.87–2.02 Å, 3 Ba at 2.76–3.00 Å
N ×2; neighbours 2 Fe at 1.83–1.89 Å, 4 Ba at 2.82–3.18 Å
Volume 182.1 Å³ per formula unit, formation energy -0.408 eV/atom

Ba3FeN3
Space group P6_3/m (No. 176), 14 atoms in the conventional cell
Cell: a = 8.012 Å, c = 5.555 Å
Ba ×6; neighbours 5 N at 2.82–3.04 Å
Fe ×2; neighbours 3 N at 1.74 Å
N ×6; neighbours 1 Fe at 1.74 Å, 5 Ba at 2.82–3.04 Å
Volume 154.4 Å³ per formula unit, formation energy -0.594 eV/atom

NaBaNdFeO6
Space group F-43m (No. 216), 40 atoms in the conventional cell
Cell: a = 8.093 Å
Ba ×4; neighbours 12 O at 2.87 Å
Na ×4; neighbours 12 O at 2.87 Å
Nd ×4; neighbours 6 O at 2.19 Å
Fe ×4; neighbours 6 O at 1.86 Å
O ×24; neighbours 1 Fe at 1.86 Å, 1 Nd at 2.19 Å, 2 Ba at 2.87 Å, 2 Na at 2.87 Å
Volume 132.5 Å³ per formula unit, formation energy -2.172 eV/atom
Same arrangement of atoms: SrCaCoCeO6, KSrMnBiO6, EuHfSnNbO6, BaSrMgWO6

Ba2FeNbO6
Space group P-3m1 (No. 164), 30 atoms in the conventional cell
Cell: a = 5.769 Å, c = 14.114 Å
Ba ×2; neighbours 12 O at 2.89 Å
Ba ×2; neighbours 12 O at 2.82–2.99 Å
Ba ×2; neighbours 12 O at 2.78–3.09 Å
Nb ×1; neighbours 6 O at 1.98 Å
Nb ×2; neighbours 6 O at 1.96–2.01 Å, 1 Fe at 2.74 Å
Fe ×1; neighbours 6 O at 2.03 Å
Fe ×2; neighbours 6 O at 1.97–2.10 Å, 1 Nb at 2.74 Å
O ×6; neighbours 1 Nb at 2.01 Å, 1 Fe at 2.10 Å, 4 Ba at 2.78–2.89 Å
O ×6; neighbours 1 Nb at 1.96 Å, 1 Fe at 2.03 Å, 4 Ba at 2.89–2.99 Å
O ×6; neighbours 1 Fe at 1.97 Å, 1 Nb at 1.98 Å, 4 Ba at 2.90–3.09 Å
Volume 135.6 Å³ per formula unit, formation energy -2.887 eV/atom
Same arrangement of atoms: Ba2MnRuO6

BaFe2Nb2O9
Space group Fmm2 (No. 42), 56 atoms in the conventional cell
Cell: a = 5.526 Å, b = 25.854 Å, c = 5.529 Å
Ba ×4; neighbours 12 O at 2.73–2.81 Å
Nb ×8; neighbours 6 O at 1.89–2.17 Å
Fe ×8; neighbours 5 O at 1.78–2.05 Å
O ×4; neighbours 2 Nb at 2.17 Å, 4 Ba at 2.73–2.80 Å
O ×8; neighbours 1 Fe at 1.78 Å, 1 Nb at 1.89 Å
O ×8; neighbours 4 Fe at 2.05 Å
O ×16; neighbours 2 Nb at 1.89–2.04 Å, 2 Ba at 2.75–2.81 Å
Volume 197.5 Å³ per formula unit, formation energy -2.494 eV/atom

* * *

# Crystal structures (±0.03 eV/atom)

### Ba4FeNbO8
Space group P2_1/c (No. 14), 56 atoms in the conventional cell
Cell: a = 7.503 Å, b = 5.948 Å, c = 20.942 Å, β = 98.03 °
Ba ×4 at 0.9656 0.2598 0.5980; neighbours 7 O at 2.50–3.52 Å
Ba ×4 at 0.4859 0.2537 0.6383; neighbours 9 O at 2.54–3.07 Å
Ba ×4 at 0.6998 0.7699 0.5482; neighbours 8 O at 2.50–3.45 Å
Ba ×4 at 0.1492 0.7696 0.7123; neighbours 11 O at 2.73–3.22 Å
Nb ×4 at 0.6567 0.7597 0.7121; neighbours 6 O at 1.89–2.15 Å
Fe ×4 at 0.2632 0.7180 0.5594; neighbours 4 O at 1.85–1.94 Å
O ×4 at 0.4993 0.9993 0.7514; neighbours 2 Nb at 2.09–2.15 Å, 4 Ba at 2.72–3.09 Å
O ×4 at 0.7831 0.9938 0.6767; neighbours 1 Nb at 1.89 Å, 5 Ba at 2.74–3.05 Å
O ×4 at 0.8130 0.7447 0.7921; neighbours 1 Nb at 1.91 Å, 5 Ba at 2.65–3.22 Å
O ×4 at 0.7775 0.5272 0.6705; neighbours 1 Nb at 1.93 Å, 5 Ba at 2.73–3.15 Å
O ×4 at 0.4496 0.7673 0.6323; neighbours 1 Fe at 1.94 Å, 1 Nb at 2.12 Å, 4 Ba at 2.75–3.07 Å
O ×4 at 0.0545 0.8375 0.5828; neighbours 1 Fe at 1.85 Å, 4 Ba at 2.63–3.52 Å
O ×4 at 0.3450 0.7988 0.4813; neighbours 1 Fe at 1.89 Å, 5 Ba at 2.65–3.45 Å
O ×4 at 0.2376 0.4078 0.5548; neighbours 1 Fe at 1.86 Å, 3 Ba at 2.50–2.54 Å
Volume 231.4 Å³ per formula unit, formation energy -2.915 eV/atom

---

### Ba2FeNbO6
Space group P6_3/mmc (No. 194), 40 atoms in the conventional cell
Cell: a = 5.742 Å, c = 18.865 Å
Ba ×2 at 0.0000 0.0000 0.0000; neighbours 12 O at 2.83–2.87 Å
Ba ×2 at 0.6667 0.3333 0.2500; neighbours 12 O at 2.87–2.94 Å
Ba ×4 at 0.6667 0.3333 0.8596; neighbours 12 O at 2.72–3.12 Å
Nb ×4 at 0.6667 0.3333 0.4362; neighbours 6 O at 1.94–2.05 Å
Fe ×4 at 0.0000 0.0000 0.8170; neighbours 6 O at 1.99–2.07 Å, 1 Fe at 2.53 Å
O ×6 at 0.5000 0.0000 0.0000; neighbours 2 Nb at 2.05 Å, 4 Ba at 2.87–3.12 Å
O ×6 at 0.8451 0.6901 0.7500; neighbours 2 Fe at 1.99 Å, 4 Ba at 2.72–2.87 Å
O ×12 at 0.8296 0.6592 0.3799; neighbours 1 Nb at 1.94 Å, 1 Fe at 2.07 Å, 4 Ba at 2.83–2.94 Å
Volume 134.7 Å³ per formula unit, formation energy -2.884 eV/atom
Same arrangement of atoms: Ba2CrNbO6, Ba2CrTaO6

---

### BaFe4Nb2O12
Space group I4/m (No. 87), 76 atoms in the conventional cell
Cell: a = 10.160 Å, c = 9.031 Å
Ba ×4 at 0.0000 0.0000 0.2172; neighbours 12 O at 2.77–3.43 Å
Nb ×8 at 0.6474 0.8320 0.0000; neighbours 6 O at 1.91–2.06 Å
Fe ×16 at 0.1478 0.3323 0.8345; neighbours 6 O at 1.94–2.05 Å
O ×8 at 0.8483 0.8048 0.0000; neighbours 2 Fe at 2.04 Å, 1 Nb at 2.06 Å, 2 Ba at 3.19 Å
O ×16 at 0.8468 0.8010 0.3364; neighbours 1 Nb at 2.00 Å, 2 Fe at 2.05 Å, 1 Ba at 2.77 Å
O ×8 at 0.4595 0.8376 0.0000; neighbours 1 Nb at 1.91 Å, 2 Fe at 1.98 Å
O ×16 at 0.9572 0.3320 0.8353; neighbours 2 Fe at 1.94–2.00 Å, 1 Nb at 1.97 Å, 1 Ba at 3.43 Å
Volume 233.1 Å³ per formula unit, formation energy -2.317 eV/atom
Same arrangement of atoms: BaAl4Sb2O12

---

### Ba2FeNbO6
Space group P1 (No. 1), 10 atoms in the conventional cell
Cell: a = 5.295 Å, b = 6.343 Å, c = 6.380 Å, α = 106.15 °, β = 113.84 °, γ = 103.60 °
Ba ×1 at 0.3393 0.1345 0.4379; neighbours 7 O at 2.60–2.96 Å
Ba ×1 at 0.8914 0.4741 0.1721; neighbours 7 O at 2.69–2.87 Å
Nb ×1 at 0.4261 0.8430 0.9129; neighbours 5 O at 1.83–2.05 Å
Fe ×1 at 0.7764 0.7600 0.6638; neighbours 5 O at 1.82–2.45 Å
O ×1 at 0.0943 0.7645 0.9773; neighbours 1 Nb at 1.95 Å, 1 Fe at 2.01 Å, 2 Ba at 2.73 Å
O ×1 at 0.4891 0.5671 0.8271; neighbours 1 Nb at 1.83 Å, 1 Fe at 2.45 Å, 2 Ba at 2.69–2.81 Å
O ×1 at 0.4887 0.5155 0.3613; neighbours 1 Fe at 1.82 Å, 3 Ba at 2.60–2.87 Å
O ×1 at 0.1093 0.8497 0.6100; neighbours 1 Fe at 1.92 Å, 1 Nb at 2.00 Å, 2 Ba at 2.66–2.69 Å
O ×1 at 0.6836 0.0196 0.7976; neighbours 1 Fe at 1.90 Å, 1 Nb at 2.05 Å, 2 Ba at 2.70–2.79 Å
O ×1 at 0.7020 0.0718 0.2399; neighbours 1 Nb at 1.86 Å, 3 Ba at 2.73–2.96 Å
Volume 172.9 Å³ per formula unit, formation energy -2.708 eV/atom